AInS2, A = K, Rb and Cs, space group C2/c (No. 15) (computed, ±0.03 eV per atom)

| compound | a (Å) | b (Å) | c (Å) | β (°) | A–S distance (Å) | energy of formation (eV per formula unit) |
| --- | --- | --- | --- | --- | --- | --- |
| KInS2 | 10.938 | 10.937 | 14.921 | 100.6 | 3.14 | -4.59 |
| RbInS2 | 11.018 | 11.018 | 15.510 | 100.2 | 3.29 | -4.66 |
| CsInS2 | 11.108 | 11.109 | 16.257 | 99.9 | 3.47 | -4.81 |

K2EAlF6, E = Li, Rb and Cs, space group Fm-3m (No. 225) (±0.03 eV/atom)

{"compound": "K2LiAlF6", "a (Å)": "7.775", "volume per formula unit (Å³)": "117.5", "E–F distance (Å)": "2.08", "formation energy (eV/atom)": "-3.528"}
{"compound": "K2RbAlF6", "a (Å)": "8.730", "volume per formula unit (Å³)": "166.3", "E–F distance (Å)": "2.57", "formation energy (eV/atom)": "-3.400"}
{"compound": "K2CsAlF6", "a (Å)": "9.025", "volume per formula unit (Å³)": "183.8", "E–F distance (Å)": "2.71", "formation energy (eV/atom)": "-3.340"}